## Relaxed crystal structures (computed, from a machine-learned potential, ±0.05 eV per atom)

### Ba3CaCu6La2O13
Space group Cm (No. 8), 50 atoms in the conventional cell
Cell: a = 7.691 Å, b = 7.810 Å, c = 11.760 Å, β = 90.31 °
Ba ×2 at 0.0038 0.0000 0.8021; neighbours 9 O at 2.74–3.62 Å
Ba ×2 at 0.4983 0.0000 0.8054; neighbours 9 O at 2.78–3.07 Å
Ba ×2 at 0.0001 0.0000 0.1877; neighbours 9 O at 2.76–3.00 Å
Ca ×2 at 0.5003 0.0000 0.5042; neighbours 8 O at 2.42–2.58 Å
La ×2 at 0.5007 0.0000 0.2109; neighbours 9 O at 2.43–3.22 Å
La ×2 at 0.9989 0.0000 0.4964; neighbours 8 O at 2.47–2.57 Å
Cu ×4 at 0.2512 0.7495 0.6403; neighbours 4 O at 1.93–1.96 Å
Cu ×4 at 0.7465 0.2491 0.3527; neighbours 5 O at 1.92–2.38 Å
Cu ×4 at 0.2530 0.7697 0.0043; neighbours 3 O at 1.80–1.89 Å
O ×2 at 0.2514 0.0000 0.6287; neighbours 2 Cu at 1.96 Å, 1 Ca at 2.42 Å, 1 La at 2.48 Å, 2 Ba at 2.80 Å
O ×2 at 0.7514 0.0000 0.6300; neighbours 2 Cu at 1.95 Å, 1 Ca at 2.43 Å, 1 La at 2.47 Å, 2 Ba at 2.80–2.84 Å
O ×4 at 0.5012 0.2507 0.6269; neighbours 2 Cu at 1.93 Å, 1 Ca at 2.43 Å, 1 La at 2.48 Å, 2 Ba at 2.83–2.87 Å
O ×2 at 0.2522 0.0000 0.3553; neighbours 2 Cu at 1.96 Å, 2 La at 2.56 Å, 1 Ca at 2.58 Å, 1 Ba at 2.76 Å
O ×2 at 0.7421 0.0000 0.3666; neighbours 2 Cu at 1.95 Å, 1 Ca at 2.47 Å, 2 La at 2.49–2.60 Å, 1 Ba at 2.90 Å
O ×4 at 0.4960 0.2449 0.3593; neighbours 2 Cu at 1.92 Å, 1 Ca at 2.56 Å, 2 La at 2.56–2.59 Å, 1 Ba at 2.84 Å
O ×4 at 0.7554 0.2399 0.8523; neighbours 1 Cu at 1.80 Å, 4 Ba at 2.74–2.86 Å
O ×4 at 0.7160 0.2097 0.1527; neighbours 2 Cu at 1.83–2.38 Å, 2 La at 2.43–3.22 Å, 2 Ba at 2.76–2.84 Å
O ×2 at 0.3122 0.0000 0.0356; neighbours 2 Cu at 1.89 Å, 1 La at 2.51 Å, 3 Ba at 3.00–3.62 Å
Volume 353.2 Å³ per formula unit, formation energy -52.88 eV per formula unit

### Ba2CaCu2MoO8
Space group Amm2 (No. 38), 28 atoms in the conventional cell
Cell: a = 11.972 Å, b = 5.516 Å, c = 5.525 Å
Ba ×4 at 0.7882 0.5000 0.0007; neighbours 12 O at 2.72–3.25 Å
Ca ×2 at 0.5000 0.5000 0.0036; neighbours 8 O at 2.49 Å
Cu ×4 at 0.3717 0.5000 0.5033; neighbours 4 O at 1.95 Å
Mo ×2 at 0.0000 0.5000 0.4612; neighbours 6 O at 1.82–2.09 Å
O ×8 at 0.6292 0.2497 0.7532; neighbours 2 Cu at 1.95 Å, 2 Ca at 2.49 Å, 2 Ba at 2.72 Å
O ×4 at 0.0000 0.2579 0.2381; neighbours 2 Mo at 1.82–2.09 Å, 4 Ba at 3.15–3.25 Å
O ×4 at 0.1522 0.5000 0.5192; neighbours 1 Mo at 1.85 Å, 4 Ba at 2.75–2.95 Å
Volume 182.5 Å³ per formula unit, formation energy -31.70 eV per formula unit

### BaCa3Cu2N4
Space group Pna2_1 (No. 33), 40 atoms in the conventional cell
Cell: a = 12.496 Å, b = 8.048 Å, c = 8.391 Å
Ba ×4 at 0.6039 0.7137 0.7302; neighbours 4 N at 2.71–3.19 Å
Ca ×4 at 0.6697 0.9290 0.3595; neighbours 4 N at 2.33–2.51 Å
Ca ×4 at 0.6647 0.1193 0.9130; neighbours 4 N at 2.37–2.48 Å
Ca ×4 at 0.3377 0.4003 0.6289; neighbours 4 N at 2.36–2.41 Å
Cu ×4 at 0.9848 0.5798 0.1029; neighbours 2 N at 1.78 Å
Cu ×4 at 0.0019 0.8923 0.4055; neighbours 2 N at 1.80 Å
N ×4 at 0.3590 0.5744 0.4054; neighbours 1 Cu at 1.81 Å, 3 Ca at 2.36–2.48 Å, 1 Ba at 2.78 Å
N ×4 at 0.3562 0.3524 0.9115; neighbours 1 Cu at 1.80 Å, 3 Ca at 2.33–2.41 Å, 1 Ba at 2.77 Å
N ×4 at 0.6524 0.0277 0.6383; neighbours 1 Cu at 1.79 Å, 3 Ca at 2.39–2.48 Å, 1 Ba at 2.71 Å
N ×4 at 0.1239 0.6161 0.0717; neighbours 1 Cu at 1.78 Å, 3 Ca at 2.37–2.51 Å, 1 Ba at 3.19 Å
Volume 211.0 Å³ per formula unit, formation energy -2.56 eV per formula unit

### Ba2Ca2Cu2NdTi2O12
Space group I4/mmm (No. 139), 42 atoms in the conventional cell
Cell: a = 3.875 Å, c = 35.192 Å
Ba ×4 at 0.0000 0.0000 0.3919; neighbours 12 O at 2.74–3.04 Å
Ca ×4 at 0.0000 0.0000 0.2861; neighbours 9 O at 2.25–2.76 Å
Nd ×2 at 0.5000 0.5000 0.0000; neighbours 8 O at 2.43 Å
Ti ×4 at 0.0000 0.0000 0.1680; neighbours 6 O at 1.91–2.00 Å
Cu ×4 at 0.0000 0.0000 0.0517; neighbours 5 O at 1.97–2.09 Å
O ×4 at 0.0000 0.0000 0.2222; neighbours 1 Ti at 1.91 Å, 5 Ca at 2.25–2.76 Å
O ×4 at 0.0000 0.0000 0.1111; neighbours 1 Ti at 2.00 Å, 1 Cu at 2.09 Å, 4 Ba at 2.74 Å
O ×8 at 0.0000 0.5000 0.0416; neighbours 2 Cu at 1.97 Å, 2 Nd at 2.43 Å, 2 Ba at 3.04 Å
O ×8 at 0.0000 0.5000 0.1678; neighbours 2 Ti at 1.94 Å, 2 Ca at 2.53 Å, 2 Ba at 2.86 Å
Volume 264.2 Å³ per formula unit, formation energy -59.63 eV per formula unit